Relaxed crystal structures (calculated, ±3 kJ/mol per atom)

Mo3WTe2Se4S2
Space group P3m1 (No. 156), 12 atoms in the conventional cell
Cell: a = 3.298 Å, c = 34.989 Å
Te ×1 at 0.0000 0.0000 0.7121; neighbours 3 Mo at 2.68 Å, 6 Te at 3.30 Å
Te ×1 at 0.0000 0.0000 0.6044; neighbours 3 Mo at 2.68 Å, 6 Te at 3.30 Å
Mo ×1 at 0.0000 0.0000 0.1016; neighbours 6 S at 2.43 Å
Mo ×1 at 0.0000 0.0000 0.4635; neighbours 6 Se at 2.52 Å
Mo ×1 at 0.3333 0.6667 0.6583; neighbours 6 Te at 2.68 Å, 6 Mo at 3.30 Å
W ×1 at 0.3333 0.6667 0.2796; neighbours 6 Se at 2.53 Å
Se ×1 at 0.0000 0.0000 0.3271; neighbours 3 W at 2.53 Å
Se ×1 at 0.3333 0.6667 0.4161; neighbours 3 Mo at 2.52 Å
Se ×1 at 0.3333 0.6667 0.5109; neighbours 3 Mo at 2.53 Å
Se ×1 at 0.0000 0.0000 0.2320; neighbours 3 W at 2.53 Å
S ×1 at 0.3333 0.6667 0.0582; neighbours 3 Mo at 2.43 Å
S ×1 at 0.3333 0.6667 0.1449; neighbours 3 Mo at 2.44 Å
Volume 329.6 Å³ per formula unit, formation energy -707 kJ/mol

---

SbTeO3
Space group Pm-3m (No. 221), 5 atoms in the conventional cell
Cell: a = 4.085 Å
Sb ×1 at 0.0000 0.0000 0.0000; neighbours 6 O at 2.04 Å
Te ×1 at 0.5000 0.5000 0.5000
O ×3 at 0.0000 0.0000 0.5000; neighbours 2 Sb at 2.04 Å
Volume 68.2 Å³ per formula unit, formation energy -248 kJ/mol

---

Mg2ScW3S8
Space group Cm (No. 8), 28 atoms in the conventional cell
Cell: a = 12.027 Å, b = 6.830 Å, c = 7.425 Å, β = 123.82 °
Mg ×2 at 0.0188 0.0000 0.0635; neighbours 6 S at 2.41–2.57 Å
Mg ×2 at 0.8532 0.0000 0.5798; neighbours 4 S at 2.35–2.46 Å
Sc ×2 at 0.0050 0.5000 0.5281; neighbours 6 S at 2.45–2.65 Å
W ×4 at 0.7777 0.3063 0.0321; neighbours 6 S at 2.36–2.62 Å, 2 W at 2.65–2.82 Å
W ×2 at 0.9808 0.5000 0.0217; neighbours 6 S at 2.37–2.58 Å, 2 W at 2.82 Å
S ×2 at 0.2489 0.0000 0.7458; neighbours 3 W at 2.36 Å
S ×4 at 0.0222 0.2495 0.8081; neighbours 2 Mg at 2.46–2.57 Å, 2 W at 2.56–2.58 Å, 1 Sc at 2.61 Å
S ×2 at 0.2677 0.5000 0.8127; neighbours 2 Mg at 2.45–2.51 Å, 2 W at 2.61 Å, 1 Sc at 2.65 Å
S ×2 at 0.7599 0.5000 0.2924; neighbours 1 Mg at 2.41 Å, 2 W at 2.45 Å, 1 Sc at 2.45 Å
S ×4 at 0.0148 0.2573 0.2878; neighbours 2 W at 2.41–2.43 Å, 1 Mg at 2.44 Å, 1 Sc at 2.49 Å
S ×2 at 0.7366 0.0000 0.2000; neighbours 1 Mg at 2.35 Å, 3 W at 2.58–2.62 Å
Volume 253.3 Å³ per formula unit, formation energy -1539 kJ/mol

---

Eu4Ti3O10
Space group I4/mmm (No. 139), 34 atoms in the conventional cell
Cell: a = 3.883 Å, c = 27.882 Å
Eu ×4 at 0.5000 0.5000 0.7976; neighbours 9 O at 2.43–2.75 Å
Eu ×4 at 0.5000 0.5000 0.9313; neighbours 12 O at 2.73–2.77 Å
Ti ×4 at 0.5000 0.5000 0.6405; neighbours 6 O at 1.94–1.97 Å
Ti ×2 at 0.5000 0.5000 0.5000; neighbours 6 O at 1.94 Å
O ×4 at 0.5000 0.5000 0.7103; neighbours 1 Ti at 1.95 Å, 5 Eu at 2.43–2.75 Å
O ×8 at 0.5000 0.0000 0.6394; neighbours 2 Ti at 1.94 Å, 4 Eu at 2.62–2.77 Å
O ×4 at 0.5000 0.5000 0.5697; neighbours 2 Ti at 1.94–1.97 Å, 4 Eu at 2.75 Å
O ×4 at 0.0000 0.5000 0.0000; neighbours 2 Ti at 1.94 Å, 4 Eu at 2.73 Å
Volume 210.2 Å³ per formula unit, formation energy -5653 kJ/mol